Mixtures of solids and their lowest-energy products at 0 K (computed)

2 Bi2Te3 + 3 Zr = 4 Bi + 3 ZrTe2
Formation energies (kJ/mol): Bi2Te3 -83; Zr 0; Bi 0; ZrTe2 -297.
ΔE = 4×(0) + 3×(-297) − 2×(-83) − 3×(0) = -725 ± 50 kJ/mol

Lu2Se3 + PbSe: no products of lower energy found

---

Crystal structures of BiTeO4 (±4 kJ/mol)

1) C2, 82.1 Å³ per formula unit, relative energy 2.1 kJ/mol; a = 12.707 Å, b = 5.561 Å, c = 10.197 Å, β = 114.3 °
   Bi: 6 to 8 O at 2.16–2.76 Å
   Te: 4 to 6 O at 1.89–2.31 Å
   O: 1 to 2 Te at 1.89–2.31 Å, 1 to 3 Bi at 2.16–2.76 Å
2) Cc, 82.2 Å³ per formula unit, relative energy 0.0 kJ/mol; a = 12.720 Å, b = 5.538 Å, c = 10.244 Å, β = 114.3 °
   Bi: 6 to 8 O at 2.16–2.72 Å
   Te: 4 to 6 O at 1.88–2.34 Å
   O: 1 to 2 Te at 1.88–2.34 Å, 1 to 2 Bi at 2.16–2.72 Å
3) P1, 97.3 Å³ per formula unit, relative energy 161.6 kJ/mol; a = 7.242 Å, b = 7.333 Å, c = 9.080 Å, α = 106.7 °, β = 96.0 °, γ = 118.4 °
   Bi: 5 to 7 O at 2.10–2.84 Å
   Te: 3 to 4 O at 1.83–2.21 Å
   O: 0 to 1 O at 1.45–1.49 Å, 0 to 3 Bi at 2.10–2.84 Å, 0 to 2 Te at 1.83–2.21 Å